## Relaxed crystal structures (computed, from a machine-learned potential, ±0.05 eV per atom)

C4H14NO4P
Space group P-1 (No. 2), 96 atoms in the conventional cell
Cell: a = 8.256 Å, b = 8.667 Å, c = 11.459 Å, α = 89.94 °, β = 82.78 °, γ = 79.84 °
P ×2 at 0.8358 0.6315 0.3991
P ×2 at 0.3219 0.0942 0.8835
H ×2 at 0.9084 0.6975 0.2187
H ×2 at 0.0065 0.6452 0.5275
H ×2 at 0.3582 0.1158 0.6952
H ×2 at 0.5448 0.1255 0.9611
H ×2 at 0.6980 0.5577 0.0136
H ×2 at 0.8215 0.4114 0.9170
H ×2 at 0.6446 0.3690 0.0060
H ×2 at 0.7820 0.3960 0.1867
H ×2 at 0.9539 0.4475 0.0993
H ×2 at 0.8361 0.1514 0.0647
H ×2 at 0.0170 0.2031 0.0080
H ×2 at 0.0505 0.0164 0.1593
H ×2 at 0.9100 0.1475 0.2579
H ×2 at 0.2091 0.1540 0.2805
H ×2 at 0.2411 0.2161 0.1340
H ×2 at 0.1042 0.3378 0.2426
H ×2 at 0.8003 0.9778 0.5355
H ×2 at 0.6107 0.0870 0.5024
H ×2 at 0.8006 0.1464 0.4493
H ×2 at 0.6540 0.1493 0.7092
H ×2 at 0.8442 0.2086 0.6549
H ×2 at 0.5130 0.3422 0.5984
H ×2 at 0.6928 0.4023 0.5424
H ×2 at 0.5437 0.4135 0.7903
H ×2 at 0.7368 0.4672 0.7385
H ×2 at 0.5030 0.7040 0.7659
H ×2 at 0.5987 0.6799 0.6196
H ×2 at 0.4048 0.6208 0.6596
C ×2 at 0.7476 0.4328 0.0032
C ×2 at 0.8535 0.3815 0.0997
C ×2 at 0.0073 0.1397 0.1834
C ×2 at 0.1489 0.2175 0.2111
C ×2 at 0.7339 0.0957 0.5237
C ×2 at 0.7224 0.1957 0.6337
C ×2 at 0.6124 0.4650 0.7174
C ×2 at 0.5246 0.6266 0.6885
N ×2 at 0.9283 0.2128 0.0822
N ×2 at 0.6307 0.3559 0.6147
O ×2 at 0.6702 0.7286 0.3850
O ×2 at 0.8332 0.4628 0.4305
O ×2 at 0.9594 0.6346 0.2823
O ×2 at 0.9121 0.7137 0.4962
O ×2 at 0.1616 0.2102 0.8894
O ×2 at 0.3150 0.9543 0.9608
O ×2 at 0.3768 0.0309 0.7532
O ×2 at 0.4587 0.1862 0.9170
Volume 200.1 Å³ per formula unit, formation energy -17.36 eV per formula unit

LiMnF5
Space group P2_12_12_1 (No. 19), 28 atoms in the conventional cell
Cell: a = 4.809 Å, b = 6.341 Å, c = 11.016 Å
Li ×4 at 0.0850 0.5863 0.2027
Mn ×4 at 0.3393 0.1056 0.0814
F ×4 at 0.1769 0.8899 0.1512
F ×4 at 0.6360 0.0738 0.1702
F ×4 at 0.1814 0.2679 0.1955
F ×4 at 0.4665 0.9484 0.9614
F ×4 at 0.5133 0.3452 0.0141
Volume 84.0 Å³ per formula unit, formation energy -18.27 eV per formula unit

CaV2O8
Space group P-1 (No. 2), 22 atoms in the conventional cell
Cell: a = 6.271 Å, b = 7.276 Å, c = 8.510 Å, α = 103.63 °, β = 106.42 °, γ = 109.49 °
Ca ×2 at 0.5253 0.1266 0.8487
V ×2 at 0.0404 0.6826 0.6586
V ×2 at 0.0240 0.1767 0.6587
O ×2 at 0.0068 0.4018 0.5930
O ×2 at 0.1106 0.9421 0.6059
O ×2 at 0.4188 0.2789 0.6276
O ×2 at 0.7951 0.0927 0.7184
O ×2 at 0.8048 0.6595 0.7030
O ×2 at 0.2964 0.8048 0.8521
O ×2 at 0.2806 0.3061 0.8453
O ×2 at 0.8980 0.4846 0.9547
Volume 163.5 Å³ per formula unit, formation energy -20.89 eV per formula unit

La2Nb2N2O5
Space group P1 (No. 1), 22 atoms in the conventional cell
Cell: a = 3.968 Å, b = 5.756 Å, c = 13.544 Å, α = 93.04 °, β = 98.35 °, γ = 90.03 °
La ×1 at 0.7114 0.4756 0.4275
La ×1 at 0.5542 0.9510 0.1110
La ×1 at 0.4502 0.4428 0.8914
La ×1 at 0.2940 0.9992 0.5841
Nb ×1 at 0.9404 0.9696 0.8799
Nb ×1 at 0.8602 0.4725 0.6861
Nb ×1 at 0.1627 0.9645 0.3295
Nb ×1 at 0.0561 0.4636 0.1132
N ×1 at 0.9032 0.6666 0.8100
N ×1 at 0.8829 0.1804 0.7760
N ×1 at 0.2111 0.7489 0.4262
N ×1 at 0.0940 0.2171 0.1904
O ×1 at 0.9898 0.2979 0.9777
O ×1 at 0.7827 0.2336 0.5674
O ×1 at 0.7917 0.7156 0.5892
O ×1 at 0.5424 0.5059 0.0852
O ×1 at 0.6511 0.9959 0.3052
O ×1 at 0.4558 0.0013 0.9131
O ×1 at 0.2105 0.2321 0.4239
O ×1 at 0.3453 0.4429 0.6886
O ×1 at 0.1037 0.7368 0.2080
O ×1 at 0.0065 0.8070 0.0167
Volume 152.8 Å³ per formula unit, formation energy -29.95 eV per formula unit

VO2
Space group Pnma (No. 62), 24 atoms in the conventional cell
Cell: a = 8.554 Å, b = 3.000 Å, c = 10.169 Å
V ×4 at 0.4180 0.2500 0.3980
V ×4 at 0.9423 0.2500 0.6138
O ×4 at 0.7155 0.2500 0.6392
O ×4 at 0.6119 0.2500 0.9836
O ×4 at 0.9855 0.7500 0.7240
O ×4 at 0.9240 0.2500 0.9293
Volume 32.6 Å³ per formula unit, formation energy -7.22 eV per formula unit

HgInPb2
Space group Cm (No. 8), 8 atoms in the conventional cell
Cell: a = 6.970 Å, b = 8.988 Å, c = 3.424 Å, β = 92.34 °
In ×2 at 0.4134 0.5000 0.2623
Hg ×2 at 0.8425 0.5000 0.2329
Pb ×4 at 0.1218 0.7186 0.7529
Volume 107.2 Å³ per formula unit, formation energy 0.08 eV per formula unit


## Relaxed crystal structures (±5 kJ/mol per atom)

Mg4Si3
Space group P1 (No. 1), 28 atoms in the conventional cell
Cell: a = 6.284 Å, b = 7.116 Å, c = 12.954 Å, α = 75.25 °, β = 80.59 °, γ = 75.39 °
Mg ×1; neighbours 7 Si at 2.75–3.09 Å, 6 Mg at 2.92–3.45 Å
Mg ×1; neighbours 5 Si at 2.67–3.00 Å, 7 Mg at 2.98–3.45 Å
Mg ×1; neighbours 5 Si at 2.65–2.98 Å, 5 Mg at 2.98–3.13 Å
Mg ×1; neighbours 4 Si at 2.70–2.93 Å, 7 Mg at 2.93–3.42 Å
Mg ×1; neighbours 6 Si at 2.84–3.06 Å, 6 Mg at 3.06–3.52 Å
Mg ×1; neighbours 6 Si at 2.73–3.03 Å, 6 Mg at 3.12–3.52 Å
Mg ×1; neighbours 4 Si at 2.70–3.07 Å, 8 Mg at 2.93–3.42 Å
Mg ×1; neighbours 5 Si at 2.65–2.83 Å, 7 Mg at 2.93–3.37 Å
Mg ×1; neighbours 4 Si at 2.69–2.81 Å, 6 Mg at 3.08–3.48 Å
Mg ×1; neighbours 5 Si at 2.69–3.00 Å, 6 Mg at 3.00–3.47 Å
Mg ×1; neighbours 4 Si at 2.77–3.07 Å, 7 Mg at 2.98–3.49 Å
Mg ×1; neighbours 5 Si at 2.82–3.02 Å, 6 Mg at 2.94–3.49 Å
Mg ×1; neighbours 4 Si at 2.63–2.78 Å, 6 Mg at 3.08–3.47 Å
Mg ×1; neighbours 4 Si at 2.80–2.84 Å, 5 Mg at 3.12–3.48 Å
Mg ×1; neighbours 4 Si at 2.77–2.94 Å, 7 Mg at 2.93–3.42 Å
Mg ×1; neighbours 4 Si at 2.78–2.95 Å, 7 Mg at 2.92–3.42 Å
Si ×1; neighbours 2 Si at 2.37–2.39 Å, 4 Mg at 2.63–2.94 Å
Si ×1; neighbours 1 Si at 2.50 Å, 7 Mg at 2.69–2.91 Å
Si ×1; neighbours 2 Si at 2.44–2.51 Å, 7 Mg at 2.77–3.06 Å
Si ×1; neighbours 1 Si at 2.39 Å, 7 Mg at 2.67–2.96 Å
Si ×1; neighbours 2 Si at 2.48 Å, 7 Mg at 2.68–3.09 Å
Si ×1; neighbours 2 Si at 2.39–2.48 Å, 6 Mg at 2.71–2.96 Å
Si ×1; neighbours 1 Si at 2.50 Å, 7 Mg at 2.65–3.04 Å
Si ×1; neighbours 3 Si at 2.39–2.48 Å, 5 Mg at 2.72–3.03 Å
Si ×1; neighbours 2 Si at 2.50 Å, 6 Mg at 2.71–3.07 Å
Si ×1; neighbours 1 Si at 2.37 Å, 6 Mg at 2.70–3.02 Å
Si ×1; neighbours 2 Si at 2.49–2.51 Å, 7 Mg at 2.72–3.00 Å
Si ×1; neighbours 1 Si at 2.48 Å, 7 Mg at 2.71–3.07 Å
Volume 134.7 Å³ per formula unit, formation energy 25 kJ/mol

La2Si3
Space group Imm2 (No. 44), 10 atoms in the conventional cell
Cell: a = 4.011 Å, b = 4.283 Å, c = 14.274 Å
La ×2; neighbours 8 Si at 3.09–3.26 Å, 8 La at 4.01–4.28 Å
La ×2; neighbours 10 Si at 3.14–3.25 Å, 8 La at 4.01–4.28 Å
Si ×2; neighbours 1 Si at 2.33 Å, 6 La at 3.09–3.17 Å
Si ×2; neighbours 2 Si at 2.40 Å, 6 La at 3.14–3.25 Å
Si ×2; neighbours 3 Si at 2.33–2.40 Å, 6 La at 3.14–3.26 Å
Volume 122.6 Å³ per formula unit, formation energy -320 kJ/mol